# Relaxed crystal structures (calculated, from a machine-learned potential, ±0.03 eV/atom)

Fe4O7F
Space group Cc (No. 9), 48 atoms in the conventional cell
Cell: a = 5.709 Å, b = 12.752 Å, c = 6.578 Å, β = 90.39 °
Fe ×4 at 0.9991 0.6248 0.9779; neighbours 5 O at 1.86–1.94 Å, 1 F at 2.14 Å
Fe ×4 at 0.5039 0.6253 0.0079; neighbours 6 O at 1.86–2.03 Å
Fe ×4 at 0.7376 0.6254 0.5098; neighbours 5 O at 1.80–1.99 Å, 1 F at 2.00 Å
Fe ×4 at 0.2562 0.6244 0.5083; neighbours 5 O at 1.91–1.99 Å, 1 F at 2.02 Å
O ×4 at 0.2497 0.5314 0.9986; neighbours 3 Fe at 1.87–1.99 Å
O ×4 at 0.7530 0.5298 0.9999; neighbours 3 Fe at 1.86–1.98 Å
O ×4 at 0.9876 0.6257 0.6827; neighbours 3 Fe at 1.82–1.94 Å
O ×4 at 0.5103 0.6244 0.6991; neighbours 3 Fe at 1.80–2.03 Å
O ×4 at 0.0087 0.8747 0.8143; neighbours 3 Fe at 1.83–2.02 Å
O ×4 at 0.7510 0.7200 0.0009; neighbours 3 Fe at 1.86–1.99 Å
O ×4 at 0.2511 0.7191 0.9974; neighbours 3 Fe at 1.88–1.99 Å
F ×4 at 0.9921 0.6248 0.3033; neighbours 3 Fe at 2.00–2.14 Å
Volume 119.7 Å³ per formula unit, formation energy -1.447 eV/atom

Fe5O8F2
Space group P2_1/c (No. 14), 30 atoms in the conventional cell
Cell: a = 4.572 Å, b = 4.571 Å, c = 15.147 Å, β = 107.19 °
Fe ×2 at 0.0000 0.0000 0.0000; neighbours 4 O at 1.88–2.02 Å, 2 F at 1.96 Å
Fe ×4 at 0.2111 0.0158 0.2054; neighbours 5 O at 1.89–2.01 Å, 1 F at 2.06 Å
Fe ×4 at 0.4269 0.9766 0.4013; neighbours 5 O at 1.86–1.88 Å, 1 F at 2.08 Å
O ×4 at 0.1209 0.8068 0.3051; neighbours 3 Fe at 1.86–1.99 Å
O ×4 at 0.3122 0.8124 0.4998; neighbours 3 Fe at 1.88–2.02 Å
O ×4 at 0.4909 0.8092 0.6928; neighbours 3 Fe at 1.86–2.01 Å
O ×4 at 0.7166 0.8123 0.9000; neighbours 3 Fe at 1.87–1.89 Å
F ×4 at 0.8948 0.7989 0.1009; neighbours 3 Fe at 1.96–2.08 Å
Volume 151.2 Å³ per formula unit, formation energy -1.559 eV/atom

FeOF
Space group P1 (No. 1), 18 atoms in the conventional cell
Cell: a = 5.528 Å, b = 5.534 Å, c = 7.415 Å, α = 70.32 °, β = 70.42 °, γ = 69.62 °
Fe ×1 at 0.3317 0.3367 0.1673; neighbours 4 O at 1.96 Å, 2 F at 2.05–2.10 Å
Fe ×1 at 0.6577 0.6711 0.3501; neighbours 3 O at 1.88–1.91 Å, 3 F at 2.02–2.11 Å
Fe ×1 at 0.3774 0.3197 0.6718; neighbours 2 O at 1.84–1.86 Å, 4 F at 1.98–2.10 Å
Fe ×1 at 0.6373 0.6585 0.8287; neighbours 4 O at 1.91–1.96 Å, 2 F at 2.14–2.20 Å
Fe ×1 at 0.0034 0.0259 0.4892; neighbours 3 O at 1.88–1.94 Å, 3 F at 2.07–2.15 Å
Fe ×1 at 0.9876 0.9992 0.9968; neighbours 2 O at 1.87–1.88 Å, 4 F at 1.98–2.05 Å
O ×1 at 0.3631 0.9719 0.3311; neighbours 3 Fe at 1.88–1.96 Å
O ×1 at 0.5659 0.5625 0.6306; neighbours 3 Fe at 1.86–1.91 Å
O ×1 at 0.6560 0.0163 0.6672; neighbours 3 Fe at 1.84–1.96 Å
O ×1 at 0.9634 0.3748 0.3277; neighbours 3 Fe at 1.88–1.96 Å
O ×1 at 0.2874 0.7032 0.0015; neighbours 3 Fe at 1.88–1.96 Å
O ×1 at 0.6959 0.2982 0.0004; neighbours 3 Fe at 1.87–1.96 Å
F ×1 at 0.0439 0.6227 0.6667; neighbours 3 Fe at 2.02–2.15 Å
F ×1 at 0.1118 0.1070 0.6993; neighbours 3 Fe at 2.02–2.10 Å
F ×1 at 0.7614 0.7663 0.0379; neighbours 3 Fe at 1.98–2.20 Å
F ×1 at 0.4282 0.4328 0.3741; neighbours 3 Fe at 2.03–2.06 Å
F ×1 at 0.2280 0.2314 0.9617; neighbours 3 Fe at 1.98–2.10 Å
F ×1 at 0.8998 0.9016 0.2980; neighbours 3 Fe at 2.02–2.07 Å
Volume 32.3 Å³ per formula unit, formation energy -2.056 eV/atom

Fe3O4F2
Space group P1 (No. 1), 18 atoms in the conventional cell
Cell: a = 4.641 Å, b = 5.525 Å, c = 7.457 Å, α = 83.08 °, β = 87.18 °, γ = 85.70 °
Fe ×1 at 0.4999 0.4965 0.4999; neighbours 4 O at 1.83–1.88 Å, 2 F at 2.09 Å
Fe ×1 at 0.4664 0.1485 0.8223; neighbours 5 O at 1.84–1.92 Å, 1 F at 2.38 Å
Fe ×1 at 0.5359 0.8560 0.1781; neighbours 5 O at 1.90–1.99 Å, 1 F at 2.33 Å
Fe ×1 at 0.0013 0.9933 0.4999; neighbours 4 O at 1.91–1.99 Å, 2 F at 2.00 Å
Fe ×1 at 0.9817 0.3161 0.1647; neighbours 3 O at 1.87–1.94 Å, 3 F at 1.94–2.07 Å
Fe ×1 at 0.0174 0.6903 0.8365; neighbours 3 O at 1.85–2.00 Å, 3 F at 1.95–2.03 Å
O ×1 at 0.8136 0.0348 0.2733; neighbours 3 Fe at 1.87–1.92 Å
O ×1 at 0.6921 0.8832 0.9279; neighbours 3 Fe at 1.85–1.96 Å
O ×1 at 0.6875 0.2066 0.6032; neighbours 3 Fe at 1.86–1.99 Å
O ×1 at 0.7009 0.5302 0.2807; neighbours 3 Fe at 1.84–1.98 Å
O ×1 at 0.3056 0.7793 0.4058; neighbours 3 Fe at 1.83–1.98 Å
O ×1 at 0.3034 0.1391 0.0531; neighbours 3 Fe at 1.84–1.99 Å
O ×1 at 0.3025 0.4569 0.7264; neighbours 3 Fe at 1.88–2.00 Å
O ×1 at 0.1918 0.9619 0.7242; neighbours 3 Fe at 1.85–1.92 Å
F ×1 at 0.7986 0.6997 0.6069; neighbours 3 Fe at 2.00–2.09 Å
F ×1 at 0.8040 0.3925 0.9329; neighbours 3 Fe at 1.94–2.38 Å
F ×1 at 0.1910 0.6283 0.0713; neighbours 3 Fe at 1.95–2.33 Å
F ×1 at 0.2066 0.2867 0.3931; neighbours 3 Fe at 2.00–2.10 Å
Volume 94.6 Å³ per formula unit, formation energy -1.788 eV/atom

Fe6O11F
Space group Amm2 (No. 38), 36 atoms in the conventional cell
Cell: a = 2.821 Å, b = 6.424 Å, c = 19.684 Å
Fe ×2 at 0.5000 0.5000 0.4909; neighbours 4 O at 1.85–2.01 Å, 2 F at 2.02 Å
Fe ×2 at 0.0000 0.5000 0.0019; neighbours 6 O at 1.86–2.07 Å
Fe ×2 at 0.5000 0.0000 0.3354; neighbours 6 O at 1.86–2.00 Å
Fe ×2 at 0.0000 0.0000 0.1730; neighbours 5 O at 1.86–1.98 Å, 1 F at 2.15 Å
Fe ×2 at 0.0000 0.5000 0.3319; neighbours 6 O at 1.86–2.02 Å
Fe ×2 at 0.5000 0.5000 0.1676; neighbours 6 O at 1.86–2.01 Å
O ×4 at 0.5000 0.3113 0.0015; neighbours 3 Fe at 1.86–2.01 Å
O ×4 at 0.5000 0.6883 0.3303; neighbours 3 Fe at 1.86–2.00 Å
O ×2 at 0.0000 0.0000 0.3967; neighbours 3 Fe at 1.86–2.07 Å
O ×2 at 0.0000 0.0000 0.2738; neighbours 3 Fe at 1.86–1.98 Å
O ×2 at 0.0000 0.5000 0.4298; neighbours 3 Fe at 1.85–1.93 Å
O ×4 at 0.5000 0.1875 0.1685; neighbours 3 Fe at 1.86–2.01 Å
O ×2 at 0.0000 0.5000 0.2294; neighbours 3 Fe at 1.86–2.02 Å
O ×2 at 0.0000 0.5000 0.1062; neighbours 3 Fe at 1.86–2.05 Å
F ×2 at 0.0000 0.0000 0.0640; neighbours 3 Fe at 2.02–2.15 Å
Volume 178.3 Å³ per formula unit, formation energy -1.400 eV/atom

Fe6O5F7
Space group Cm (No. 8), 36 atoms in the conventional cell
Cell: a = 8.966 Å, b = 6.544 Å, c = 7.201 Å, β = 111.61 °
Fe ×2 at 0.8036 0.5000 0.8335; neighbours 3 O at 1.89–1.91 Å, 3 F at 2.07–2.14 Å
Fe ×2 at 0.1614 0.5000 0.6692; neighbours 4 O at 1.95–2.02 Å, 2 F at 2.04–2.07 Å
Fe ×2 at 0.8550 0.5000 0.3148; neighbours 2 O at 1.83–1.88 Å, 4 F at 2.00–2.23 Å
Fe ×2 at 0.1712 0.5000 0.1635; neighbours 2 O at 1.96–1.98 Å, 4 F at 2.09 Å
Fe ×2 at 0.5219 0.5000 0.5183; neighbours 2 O at 1.87 Å, 4 F at 1.97–2.05 Å
Fe ×2 at 0.4913 0.5000 0.0006; neighbours 2 O at 1.86–1.99 Å, 4 F at 2.00–2.02 Å
O ×4 at 0.1633 0.7977 0.6676; neighbours 3 Fe at 1.87–1.95 Å
O ×2 at 0.2748 0.5000 0.9660; neighbours 3 Fe at 1.86–2.00 Å
O ×2 at 0.7236 0.5000 0.0426; neighbours 3 Fe at 1.88–1.99 Å
O ×2 at 0.0712 0.5000 0.3674; neighbours 3 Fe at 1.83–2.02 Å
F ×4 at 0.8471 0.8031 0.3487; neighbours 3 Fe at 2.00–2.09 Å
F ×2 at 0.6017 0.5000 0.2981; neighbours 3 Fe at 1.97–2.23 Å
F ×2 at 0.9239 0.5000 0.6264; neighbours 3 Fe at 2.04–2.14 Å
F ×2 at 0.3997 0.5000 0.6985; neighbours 3 Fe at 1.98–2.07 Å
F ×4 at 0.9899 0.6952 0.9843; neighbours 3 Fe at 2.00–2.10 Å
Volume 196.4 Å³ per formula unit, formation energy -2.113 eV/atom

---

# Relaxed crystal structure (±3 kJ/mol per atom)

### FeOF
Space group Pm (No. 6), 54 atoms in the conventional cell
Cell: a = 13.804 Å, b = 3.033 Å, c = 13.881 Å, β = 90.00 °
Fe ×1 at 0.9874 0.5000 0.9981; neighbours 3 O at 1.88 Å, 3 F at 2.08–2.11 Å
Fe ×1 at 0.9895 0.5000 0.3279; neighbours 4 O at 1.90–1.95 Å, 2 F at 2.13 Å
Fe ×1 at 0.9870 0.5000 0.6637; neighbours 3 O at 1.88 Å, 3 F at 2.06–2.12 Å
Fe ×1 at 0.8468 0.0000 0.1647; neighbours 3 O at 1.86–1.90 Å, 3 F at 2.09–2.10 Å
Fe ×1 at 0.8489 0.0000 0.4956; neighbours 3 O at 1.87–1.90 Å, 3 F at 2.08–2.13 Å
Fe ×1 at 0.8476 0.0000 0.8310; neighbours 3 O at 1.89 Å, 3 F at 2.08–2.11 Å
Fe ×1 at 0.6535 0.5000 0.9972; neighbours 3 O at 1.89 Å, 3 F at 2.07–2.10 Å
Fe ×1 at 0.6543 0.5000 0.3308; neighbours 3 O at 1.89 Å, 3 F at 2.06–2.10 Å
Fe ×1 at 0.6554 0.5000 0.6624; neighbours 3 O at 1.89 Å, 3 F at 2.04–2.11 Å
Fe ×1 at 0.5136 0.0000 0.4970; neighbours 3 O at 1.89 Å, 3 F at 2.07–2.11 Å
Fe ×1 at 0.5139 0.0000 0.1649; neighbours 3 O at 1.88–1.89 Å, 3 F at 2.10 Å
Fe ×1 at 0.5156 0.0000 0.8287; neighbours 3 O at 1.88 Å, 3 F at 2.06–2.14 Å
Fe ×1 at 0.3229 0.5000 0.9948; neighbours 2 O at 1.88 Å, 4 F at 1.98–2.09 Å
Fe ×1 at 0.3202 0.5000 0.3298; neighbours 3 O at 1.89 Å, 3 F at 2.07–2.11 Å
Fe ×1 at 0.3205 0.5000 0.6638; neighbours 3 O at 1.89 Å, 3 F at 2.07–2.11 Å
Fe ×1 at 0.1585 0.0000 0.1857; neighbours 3 O at 1.87–1.90 Å, 3 F at 2.08–2.14 Å
Fe ×1 at 0.1798 0.0000 0.4970; neighbours 3 O at 1.89 Å, 3 F at 2.03–2.11 Å
Fe ×1 at 0.1793 0.0000 0.8303; neighbours 3 O at 1.89–1.92 Å, 3 F at 2.04–2.10 Å
O ×1 at 0.9303 0.0000 0.2702; neighbours 3 Fe at 1.86–1.90 Å
O ×1 at 0.9353 0.0000 0.6019; neighbours 3 Fe at 1.88 Å
O ×1 at 0.9355 0.0000 0.9352; neighbours 3 Fe at 1.89 Å
O ×1 at 0.8998 0.5000 0.1018; neighbours 3 Fe at 1.88–1.90 Å
O ×1 at 0.9000 0.5000 0.4347; neighbours 3 Fe at 1.87–1.93 Å
O ×1 at 0.8997 0.5000 0.7686; neighbours 3 Fe at 1.89 Å
O ×1 at 0.6016 0.0000 0.2681; neighbours 3 Fe at 1.88–1.89 Å
O ×1 at 0.6019 0.0000 0.6009; neighbours 3 Fe at 1.89 Å
O ×1 at 0.6010 0.0000 0.9344; neighbours 3 Fe at 1.88 Å
O ×1 at 0.5637 0.5000 0.1002; neighbours 3 Fe at 1.89 Å
O ×1 at 0.5657 0.5000 0.4344; neighbours 3 Fe at 1.89 Å
O ×1 at 0.5668 0.5000 0.7671; neighbours 3 Fe at 1.88–1.90 Å
O ×1 at 0.2704 0.0000 0.2651; neighbours 3 Fe at 1.89 Å
O ×1 at 0.2682 0.0000 0.6019; neighbours 3 Fe at 1.89 Å
O ×1 at 0.2660 0.0000 0.9386; neighbours 3 Fe at 1.88–1.92 Å
O ×1 at 0.2326 0.5000 0.4343; neighbours 3 Fe at 1.89 Å
O ×1 at 0.2343 0.5000 0.7703; neighbours 3 Fe at 1.89 Å
O ×1 at 0.0975 0.5000 0.2369; neighbours 3 Fe at 1.87–1.95 Å
F ×1 at 0.7650 0.5000 0.2314; neighbours 3 Fe at 2.06–2.10 Å
F ×1 at 0.7676 0.5000 0.5662; neighbours 3 Fe at 2.04–2.13 Å
F ×1 at 0.7670 0.5000 0.8998; neighbours 3 Fe at 2.07–2.11 Å
F ×1 at 0.7329 0.0000 0.0660; neighbours 3 Fe at 2.09 Å
F ×1 at 0.7341 0.0000 0.7329; neighbours 3 Fe at 2.08–2.11 Å
F ×1 at 0.7334 0.0000 0.3994; neighbours 3 Fe at 2.08–2.10 Å
F ×1 at 0.4345 0.5000 0.2332; neighbours 3 Fe at 2.07–2.10 Å
F ×1 at 0.4339 0.5000 0.5667; neighbours 3 Fe at 2.07–2.11 Å
F ×1 at 0.4329 0.5000 0.9003; neighbours 3 Fe at 2.01–2.14 Å
F ×1 at 0.3956 0.0000 0.0685; neighbours 3 Fe at 2.09–2.11 Å
F ×1 at 0.4002 0.0000 0.3996; neighbours 3 Fe at 2.07–2.11 Å
F ×1 at 0.4008 0.0000 0.7338; neighbours 3 Fe at 2.06–2.11 Å
F ×1 at 0.2304 0.5000 0.1034; neighbours 3 Fe at 1.98–2.14 Å
F ×1 at 0.1019 0.5000 0.5687; neighbours 3 Fe at 2.06–2.11 Å
F ×1 at 0.1008 0.5000 0.8994; neighbours 3 Fe at 2.08–2.10 Å
F ×1 at 0.0709 0.0000 0.0641; neighbours 3 Fe at 2.08–2.11 Å
F ×1 at 0.0653 0.0000 0.4049; neighbours 3 Fe at 2.03–2.13 Å
F ×1 at 0.0677 0.0000 0.7339; neighbours 3 Fe at 2.04–2.12 Å
Volume 32.3 Å³ per formula unit, formation energy −608 kJ/mol